## Relaxed crystal structure (computed, machine-learned potential, ±3 kJ/mol per atom)

### CaAl2Si6O20
Space group Pc (No. 7), 58 atoms in the conventional cell
Cell: a = 6.661 Å, b = 13.950 Å, c = 9.844 Å, β = 111.01 °
Ca ×2 at 0.0349 0.2110 0.9480
Al ×2 at 0.0058 0.0082 0.5151
Al ×2 at 0.3847 0.3538 0.1404
Si ×2 at 0.3435 0.1527 0.4872
Si ×2 at 0.7137 0.0425 0.7044
Si ×2 at 0.4199 0.1282 0.1965
Si ×2 at 0.0173 0.4699 0.9256
Si ×2 at 0.3445 0.3695 0.4567
Si ×2 at 0.7296 0.5051 0.1069
O ×2 at 0.1282 0.0924 0.4450
O ×2 at 0.8792 0.0563 0.6229
O ×2 at 0.1881 0.0821 0.1053
O ×2 at 0.5172 0.1181 0.6427
O ×2 at 0.4540 0.1412 0.3656
O ×2 at 0.6172 0.0657 0.1849
O ×2 at 0.8374 0.0678 0.8754
O ×2 at 0.2967 0.2642 0.5059
O ×2 at 0.4031 0.2297 0.1139
O ×2 at 0.1785 0.4421 0.4898
O ×2 at 0.8153 0.4793 0.9772
O ×2 at 0.1426 0.3699 0.9857
O ×2 at 0.5846 0.3989 0.5626
O ×2 at 0.3172 0.3722 0.2903
O ×2 at 0.6004 0.4155 0.1320
O ×2 at 0.9328 0.4668 0.7508
O ×2 at 0.9449 0.2412 0.6682
O ×2 at 0.9214 0.2497 0.1728
O ×2 at 0.6471 0.2880 0.8430
O ×2 at 0.4631 0.3023 0.8292
Volume 427.0 Å³ per formula unit, formation energy -7359 kJ/mol